Polymorphs of Er5Au2Bi (calculated, ±5 kJ/mol)

a) C2, 212.9 Å³ per formula unit, energy above the lowest 206.0 kJ/mol; a = 16.933 Å, b = 7.522 Å, c = 6.689 Å, β = 91.5 °
   Er: 2 to 4 Au at 2.81–3.22 Å, 1 to 2 Bi at 3.08–4.15 Å, 9 to 11 Er at 3.21–4.53 Å
   Bi: 8 to 10 Er at 3.08–4.15 Å
   Au: 2 Au at 2.81–3.01 Å, 6 to 7 Er at 2.81–3.22 Å

b) I4/mcm, 203.7 Å³ per formula unit, energy above the lowest 0.0 kJ/mol; a = 7.918 Å, c = 12.997 Å
   Er: 3 to 4 Au at 2.96–3.07 Å, 2 Bi at 3.25–3.31 Å, 8 to 11 Er at 3.47–4.24 Å
   Bi: 10 Er at 3.25–3.31 Å
   Au: 8 Er at 2.96–3.07 Å, 1 Au at 3.09 Å

Crystal structure (±1.2 kcal/mol per atom)

### ErNi2B2
Space group C2/c (No. 15), 20 atoms in the conventional cell
Cell: a = 8.357 Å, b = 5.162 Å, c = 6.883 Å, β = 127.09 °
Er ×4 at 0.0000 0.8815 0.7500; neighbours 8 B at 2.68–3.25 Å, 10 Ni at 2.78–3.31 Å, 4 Er at 3.65–3.71 Å
Ni ×8 at 0.6287 0.9064 0.7004; neighbours 4 B at 2.01–2.07 Å, 4 Ni at 2.45–3.09 Å, 5 Er at 2.78–3.31 Å
B ×8 at 0.1692 0.6746 0.5215; neighbours 1 B at 1.73 Å, 4 Ni at 2.01–2.07 Å, 4 Er at 2.68–3.25 Å
Volume 59.2 Å³ per formula unit, formation energy -64 kcal/mol

ErJ3B2, J = Co, Rh and Ir, space group P6/mmm (No. 191)

compound  a (Å)  c (Å)  volume per formula unit (Å³)  formation energy (kcal/mol)
ErCo3B2   4.979  3.005  64.5                          -66
ErRh3B2   5.355  3.097  76.9                          -100
ErIr3B2   5.415  3.101  78.8                          -91

Crystal structure (±0.05 eV per atom)

### Er4NiB13
Space group P4/mnc (No. 128), 36 atoms in the conventional cell
Cell: a = 7.246 Å, c = 6.805 Å
Er ×8; neighbours 15 B at 2.52–2.88 Å, 1 Ni at 2.68 Å, 7 Er at 3.40–3.79 Å
Ni ×2; neighbours 8 B at 2.16 Å, 4 Er at 2.68 Å
B ×16; neighbours 3 B at 1.76–1.80 Å, 1 Ni at 2.16 Å, 4 Er at 2.52–2.68 Å
B ×8; neighbours 3 B at 1.76–1.87 Å, 6 Er at 2.68–2.88 Å
B ×2; neighbours 4 Er at 2.63 Å
Volume 178.7 Å³ per formula unit, formation energy -9.99 eV per formula unit

Crystal structures (±3 kJ/mol per atom)

Er2B2Cl2O5
Space group Pbam (No. 55), 44 atoms in the conventional cell
Cell: a = 10.006 Å, b = 14.836 Å, c = 5.243 Å
Er ×4 at 0.0302 0.6213 0.5000; neighbours 5 O at 2.24–2.49 Å, 2 Cl at 2.64 Å
Er ×4 at 0.9308 0.8912 0.5000; neighbours 4 O at 2.16–2.25 Å, 2 Cl at 2.63 Å
B ×4 at 0.8018 0.2324 0.5000; neighbours 3 O at 1.36–1.41 Å
B ×4 at 0.7556 0.5657 0.5000; neighbours 3 O at 1.34–1.43 Å
Cl ×4 at 0.9116 0.8910 0.0000; neighbours 2 Er at 2.63 Å
Cl ×4 at 0.5061 0.8677 0.0000; neighbours 2 Er at 2.64 Å
O ×4 at 0.3663 0.9874 0.5000; neighbours 1 B at 1.36 Å, 2 Er at 2.24–2.30 Å
O ×4 at 0.7435 0.8185 0.5000; neighbours 1 B at 1.36 Å, 2 Er at 2.16–2.31 Å
O ×4 at 0.2879 0.8406 0.5000; neighbours 2 B at 1.41–1.43 Å, 1 Er at 2.49 Å
O ×4 at 0.0630 0.7759 0.5000; neighbours 1 B at 1.36 Å, 2 Er at 2.16–2.32 Å
O ×4 at 0.1284 0.9635 0.5000; neighbours 1 B at 1.34 Å, 2 Er at 2.24 Å
Volume 194.6 Å³ per formula unit, formation energy -3337 kJ/mol

---

Cs2LiCeBr6
Space group Fm-3m (No. 225), 40 atoms in the conventional cell
Cell: a = 11.101 Å
Cs ×8 at 0.2500 0.2500 0.7500; neighbours 12 Br at 3.93 Å
Li ×4 at 0.0000 0.0000 0.5000; neighbours 6 Br at 2.69 Å
Ce ×4 at 0.5000 0.0000 0.5000; neighbours 6 Br at 2.87 Å
Br ×24 at 0.2581 0.0000 0.0000; neighbours 1 Li at 2.69 Å, 1 Ce at 2.87 Å, 4 Cs at 3.93 Å
Volume 342.0 Å³ per formula unit, formation energy -2035 kJ/mol

---

Mn3SbO8
Space group R-3m (No. 166), 36 atoms in the conventional cell
Cell: a = 5.916 Å, c = 13.205 Å
Mn ×9 at 0.5000 0.0000 0.0000; neighbours 6 O at 1.94 Å
Sb ×3 at 0.0000 0.0000 0.0000; neighbours 6 O at 1.99 Å
O ×6 at 0.3333 0.6667 0.9311; neighbours 3 Mn at 1.94 Å
O ×18 at 0.4970 0.9941 0.2604; neighbours 2 Mn at 1.95 Å, 1 Sb at 1.99 Å
Volume 133.4 Å³ per formula unit, formation energy -1929 kJ/mol

Polymorphs of ErBO3 (±7 meV/atom)

1) Ama2, 57.8 Å³ per formula unit, energy above the lowest 96 meV/atom; a = 8.437 Å, b = 6.415 Å, c = 4.270 Å
   Er: 8 O at 2.23–2.79 Å
   B: 3 O at 1.36–1.38 Å
   O: 1 B at 1.36–1.38 Å, 2 to 3 Er at 2.23–2.79 Å

2) P-1, 49.7 Å³ per formula unit, energy above the lowest 48 meV/atom; a = 7.136 Å, b = 8.900 Å, c = 9.748 Å, α = 81.3 °, β = 85.6 °, γ = 77.1 °
   Er: 8 to 10 O at 2.16–3.05 Å
   B: 3 to 4 O at 1.35–1.54 Å
   O: 1 to 2 B at 1.35–1.54 Å, 2 to 4 Er at 2.16–3.05 Å

3) C2/c, 53.3 Å³ per formula unit, energy above the lowest 0 meV/atom; a = 11.248 Å, b = 6.506 Å, c = 9.485 Å, β = 112.8 °
   Er: 8 O at 2.22–2.44 Å
   B: 4 O at 1.44–1.50 Å
   O: 1 to 2 B at 1.44–1.50 Å, 2 to 3 Er at 2.22–2.44 Å